## Relaxed crystal structures (computed, ±3 kJ/mol per atom)

### Ba7SrCoCu7O24
Space group Cm (No. 8), 80 atoms in the conventional cell
Cell: a = 11.127 Å, b = 11.105 Å, c = 7.908 Å, β = 90.02 °
Ba ×4; neighbours 12 O at 2.76–2.89 Å
Ba ×4; neighbours 12 O at 2.76–2.81 Å
Ba ×2; neighbours 12 O at 2.76–2.86 Å
Ba ×2; neighbours 12 O at 2.76–2.91 Å
Ba ×2; neighbours 12 O at 2.75–2.79 Å
Sr ×2; neighbours 12 O at 2.69–2.73 Å
Co ×2; neighbours 6 O at 1.78–2.05 Å
Cu ×4; neighbours 6 O at 1.96–2.00 Å
Cu ×4; neighbours 6 O at 1.95–2.03 Å
Cu ×2; neighbours 6 O at 1.93–2.18 Å
Cu ×2; neighbours 6 O at 1.96–1.98 Å
Cu ×2; neighbours 6 O at 1.97 Å
O ×4; neighbours 2 Cu at 1.96 Å, 4 Ba at 2.76–2.78 Å
O ×4; neighbours 2 Cu at 1.96 Å, 4 Ba at 2.77–2.79 Å
O ×4; neighbours 2 Cu at 1.93–1.99 Å, 4 Ba at 2.78–2.80 Å
O ×4; neighbours 1 Co at 1.84 Å, 1 Cu at 2.03 Å, 4 Ba at 2.79–2.83 Å
O ×4; neighbours 2 Cu at 1.96 Å, 1 Sr at 2.71 Å, 3 Ba at 2.78–2.85 Å
O ×4; neighbours 2 Cu at 1.96 Å, 1 Sr at 2.71 Å, 3 Ba at 2.77–2.84 Å
O ×4; neighbours 2 Cu at 1.94–2.00 Å, 1 Sr at 2.72 Å, 3 Ba at 2.79–2.88 Å
O ×4; neighbours 1 Cu at 1.95 Å, 1 Co at 2.05 Å, 1 Sr at 2.71 Å, 3 Ba at 2.79–2.89 Å
O ×4; neighbours 2 Cu at 1.97–1.99 Å, 4 Ba at 2.77–2.79 Å
O ×4; neighbours 2 Cu at 1.98 Å, 1 Sr at 2.72 Å, 3 Ba at 2.78–2.84 Å
O ×2; neighbours 1 Co at 1.78 Å, 1 Cu at 2.18 Å, 4 Ba at 2.76–2.86 Å
O ×2; neighbours 1 Co at 1.81 Å, 1 Cu at 2.16 Å, 1 Sr at 2.73 Å, 3 Ba at 2.80–2.91 Å
O ×2; neighbours 2 Cu at 1.98 Å, 4 Ba at 2.75 Å
O ×2; neighbours 2 Cu at 1.98 Å, 1 Sr at 2.69 Å, 3 Ba at 2.76–2.81 Å
Volume 488.6 Å³ per formula unit, formation energy -5708 kJ/mol

---

### Ba4Sr4Co3Cu5O20
Space group P1 (No. 1), 144 atoms in the conventional cell
Cell: a = 11.021 Å, b = 11.066 Å, c = 17.645 Å, α = 71.82 °, β = 72.00 °, γ = 89.98 °
Ba: neighbours 10 to 11 O at 2.62–3.43 Å
Sr: neighbours 9 to 11 O at 2.44–3.30 Å
Co: neighbours 5 to 6 O at 1.75–2.51 Å
Cu: neighbours 3 to 6 O at 1.79–2.45 Å
O: neighbours 0 to 2 Cu at 1.79–2.45 Å, 0 to 4 Sr at 2.44–3.30 Å, 0 to 4 Ba at 2.62–3.43 Å, 0 to 2 Co at 1.75–2.51 Å
Volume 483.4 Å³ per formula unit, formation energy -6320 kJ/mol

---

### Ba3Sr5Co2Cu6O24
Space group P1 (No. 1), 40 atoms in the conventional cell
Cell: a = 7.716 Å, b = 7.739 Å, c = 7.799 Å, α = 89.95 °, β = 89.88 °, γ = 89.92 °
Ba ×1; neighbours 12 O at 2.73–2.85 Å
Ba ×1; neighbours 12 O at 2.77–2.86 Å
Ba ×1; neighbours 12 O at 2.72–2.84 Å
Sr ×1; neighbours 12 O at 2.61–2.81 Å
Sr ×1; neighbours 12 O at 2.62–2.89 Å
Sr ×1; neighbours 12 O at 2.61–2.82 Å
Sr ×1; neighbours 12 O at 2.63–2.82 Å
Sr ×1; neighbours 12 O at 2.64–2.88 Å
Co ×1; neighbours 6 O at 1.75–2.12 Å
Co ×1; neighbours 6 O at 1.74–2.19 Å
Cu ×1; neighbours 6 O at 1.93–1.96 Å
Cu ×1; neighbours 6 O at 1.92–2.07 Å
Cu ×1; neighbours 6 O at 1.91–2.03 Å
Cu ×1; neighbours 6 O at 1.93–1.95 Å
Cu ×1; neighbours 6 O at 1.92–2.06 Å
Cu ×1; neighbours 6 O at 1.92–2.03 Å
O ×1; neighbours 2 Cu at 1.95 Å, 2 Sr at 2.61 Å, 2 Ba at 2.76 Å
O ×1; neighbours 2 Cu at 1.94–1.97 Å, 2 Sr at 2.66–2.68 Å, 2 Ba at 2.79 Å
O ×1; neighbours 2 Cu at 1.95–1.96 Å, 2 Sr at 2.65 Å, 2 Ba at 2.80 Å
O ×1; neighbours 2 Co at 1.75–2.19 Å, 2 Sr at 2.73 Å, 2 Ba at 2.81–2.84 Å
O ×1; neighbours 2 Cu at 1.95 Å, 3 Sr at 2.61–2.68 Å, 1 Ba at 2.77 Å
O ×1; neighbours 2 Cu at 1.94–1.96 Å, 3 Sr at 2.67–2.75 Å, 1 Ba at 2.79 Å
O ×1; neighbours 2 Cu at 1.94–1.96 Å, 3 Sr at 2.65–2.77 Å, 1 Ba at 2.81 Å
O ×1; neighbours 2 Co at 1.74–2.12 Å, 3 Sr at 2.73–2.81 Å, 1 Ba at 2.83 Å
O ×1; neighbours 2 Cu at 1.91 Å, 4 Sr at 2.69–2.75 Å
O ×1; neighbours 1 Co at 1.82 Å, 1 Cu at 2.00 Å, 4 Sr at 2.68–2.89 Å
O ×1; neighbours 2 Cu at 1.93–1.95 Å, 1 Sr at 2.64 Å, 3 Ba at 2.72–2.79 Å
O ×1; neighbours 1 Co at 1.85 Å, 1 Cu at 2.07 Å, 1 Sr at 2.71 Å, 3 Ba at 2.75–2.84 Å
O ×1; neighbours 2 Cu at 1.92 Å, 4 Sr at 2.70–2.73 Å
O ×1; neighbours 1 Co at 1.84 Å, 1 Cu at 2.00 Å, 4 Sr at 2.73–2.82 Å
O ×1; neighbours 2 Cu at 1.93–1.95 Å, 1 Sr at 2.65 Å, 3 Ba at 2.73–2.80 Å
O ×1; neighbours 1 Co at 1.84 Å, 1 Cu at 2.06 Å, 3 Ba at 2.75–2.79 Å, 1 Sr at 2.76 Å
O ×1; neighbours 2 Cu at 1.92–1.94 Å, 3 Sr at 2.65–2.72 Å, 1 Ba at 2.79 Å
O ×1; neighbours 2 Cu at 1.92–1.95 Å, 2 Sr at 2.63–2.67 Å, 2 Ba at 2.79 Å
O ×1; neighbours 1 Co at 1.88 Å, 1 Cu at 2.00 Å, 3 Sr at 2.69–2.80 Å, 1 Ba at 2.85 Å
O ×1; neighbours 1 Co at 1.85 Å, 1 Cu at 2.03 Å, 2 Sr at 2.68–2.75 Å, 2 Ba at 2.79–2.86 Å
O ×1; neighbours 2 Cu at 1.92–1.94 Å, 3 Sr at 2.65–2.73 Å, 1 Ba at 2.80 Å
O ×1; neighbours 2 Cu at 1.93–1.95 Å, 2 Sr at 2.65 Å, 2 Ba at 2.78 Å
O ×1; neighbours 1 Co at 1.85 Å, 1 Cu at 2.02 Å, 3 Sr at 2.69–2.88 Å, 1 Ba at 2.80 Å
O ×1; neighbours 1 Co at 1.87 Å, 1 Cu at 2.03 Å, 2 Sr at 2.69–2.74 Å, 2 Ba at 2.79–2.84 Å
Volume 465.7 Å³ per formula unit, formation energy -6036 kJ/mol

---

### Ba3SrCoCu3O10
Space group P1 (No. 1), 144 atoms in the conventional cell
Cell: a = 11.085 Å, b = 11.124 Å, c = 17.977 Å, α = 72.00 °, β = 72.53 °, γ = 89.78 °
Ba: neighbours 10 O at 2.60–3.53 Å
Sr: neighbours 9 to 10 O at 2.48–3.31 Å
Co: neighbours 5 to 6 O at 1.78–2.30 Å
Cu: neighbours 4 to 6 O at 1.77–2.40 Å
O: neighbours 0 to 2 Cu at 1.77–2.40 Å, 0 to 3 Sr at 2.48–3.31 Å, 1 to 4 Ba at 2.60–3.53 Å, 0 to 2 Co at 1.78–2.30 Å
Volume 250.2 Å³ per formula unit, formation energy -3040 kJ/mol

---

### Ba2Sr6Co3Cu5O24
Space group P1 (No. 1), 40 atoms in the conventional cell
Cell: a = 7.712 Å, b = 7.719 Å, c = 7.732 Å, α = 90.07 °, β = 90.11 °, γ = 90.02 °
Ba ×1; neighbours 12 O at 2.70–2.82 Å
Ba ×1; neighbours 12 O at 2.70–2.82 Å
Sr ×1; neighbours 12 O at 2.64–2.81 Å
Sr ×1; neighbours 12 O at 2.61–2.83 Å
Sr ×1; neighbours 12 O at 2.66–2.82 Å
Sr ×1; neighbours 12 O at 2.61–2.83 Å
Sr ×1; neighbours 12 O at 2.64–2.89 Å
Sr ×1; neighbours 12 O at 2.66–2.83 Å
Co ×1; neighbours 6 O at 1.78–2.12 Å
Co ×1; neighbours 6 O at 1.78–2.05 Å
Co ×1; neighbours 6 O at 1.76–2.14 Å
Cu ×1; neighbours 6 O at 1.93–1.96 Å
Cu ×1; neighbours 6 O at 1.90–2.04 Å
Cu ×1; neighbours 6 O at 1.92–1.99 Å
Cu ×1; neighbours 6 O at 1.93–2.00 Å
Cu ×1; neighbours 6 O at 1.91–2.06 Å
O ×1; neighbours 2 Cu at 1.93 Å, 3 Sr at 2.61–2.67 Å, 1 Ba at 2.75 Å
O ×1; neighbours 1 Co at 1.87 Å, 1 Cu at 2.01 Å, 3 Sr at 2.69–2.82 Å, 1 Ba at 2.82 Å
O ×1; neighbours 2 Cu at 1.93 Å, 3 Sr at 2.64–2.71 Å, 1 Ba at 2.77 Å
O ×1; neighbours 2 Co at 1.78–2.07 Å, 3 Sr at 2.76–2.82 Å, 1 Ba at 2.79 Å
O ×1; neighbours 2 Cu at 1.93 Å, 3 Sr at 2.61–2.68 Å, 1 Ba at 2.75 Å
O ×1; neighbours 1 Co at 1.84 Å, 1 Cu at 2.04 Å, 3 Sr at 2.70–2.83 Å, 1 Ba at 2.82 Å
O ×1; neighbours 2 Cu at 1.92–1.95 Å, 3 Sr at 2.64–2.70 Å, 1 Ba at 2.77 Å
O ×1; neighbours 2 Co at 1.77–2.12 Å, 1 Ba at 2.77 Å, 3 Sr at 2.78–2.80 Å
O ×1; neighbours 2 Cu at 1.92 Å, 4 Sr at 2.65–2.68 Å
O ×1; neighbours 1 Co at 1.82 Å, 1 Cu at 2.02 Å, 4 Sr at 2.71–2.83 Å
O ×1; neighbours 2 Cu at 1.93 Å, 2 Sr at 2.66 Å, 2 Ba at 2.70 Å
O ×1; neighbours 1 Co at 1.86 Å, 1 Cu at 2.04 Å, 2 Ba at 2.73–2.76 Å, 2 Sr at 2.74–2.80 Å
O ×1; neighbours 2 Cu at 1.91–1.94 Å, 4 Sr at 2.68–2.72 Å
O ×1; neighbours 2 Co at 1.76–2.05 Å, 4 Sr at 2.75–2.83 Å
O ×1; neighbours 2 Cu at 1.94 Å, 2 Sr at 2.70 Å, 2 Ba at 2.71 Å
O ×1; neighbours 2 Co at 1.78–2.14 Å, 2 Ba at 2.75–2.78 Å, 2 Sr at 2.79 Å
O ×1; neighbours 2 Cu at 1.90–1.95 Å, 3 Sr at 2.63–2.71 Å, 1 Ba at 2.78 Å
O ×1; neighbours 2 Cu at 1.90–1.96 Å, 3 Sr at 2.64–2.72 Å, 1 Ba at 2.78 Å
O ×1; neighbours 1 Co at 1.89 Å, 1 Cu at 1.98 Å, 3 Sr at 2.66–2.77 Å, 1 Ba at 2.80 Å
O ×1; neighbours 1 Co at 1.86 Å, 1 Cu at 1.99 Å, 3 Sr at 2.69–2.78 Å, 1 Ba at 2.76 Å
O ×1; neighbours 1 Co at 1.87 Å, 1 Cu at 2.00 Å, 3 Sr at 2.66–2.82 Å, 1 Ba at 2.81 Å
O ×1; neighbours 1 Co at 1.87 Å, 1 Cu at 2.00 Å, 3 Sr at 2.66–2.76 Å, 1 Ba at 2.80 Å
O ×1; neighbours 1 Co at 1.82 Å, 1 Cu at 2.05 Å, 3 Sr at 2.75–2.79 Å, 1 Ba at 2.75 Å
O ×1; neighbours 1 Co at 1.83 Å, 1 Cu at 2.06 Å, 3 Sr at 2.67–2.89 Å, 1 Ba at 2.79 Å
Volume 460.3 Å³ per formula unit, formation energy -6267 kJ/mol

---

### Ba3SrCoCu3O12
Space group Cm (No. 8), 40 atoms in the conventional cell
Cell: a = 11.152 Å, b = 11.090 Å, c = 3.939 Å, β = 90.34 °
Ba ×4; neighbours 12 O at 2.72–3.00 Å
Ba ×2; neighbours 12 O at 2.76–2.90 Å
Sr ×2; neighbours 12 O at 2.63–2.88 Å
Co ×2; neighbours 6 O at 1.72–2.22 Å
Cu ×2; neighbours 6 O at 1.97–2.02 Å
Cu ×4; neighbours 6 O at 1.94–2.15 Å
O ×2; neighbours 2 Cu at 1.97 Å, 1 Sr at 2.63 Å, 3 Ba at 2.72–2.78 Å
O ×4; neighbours 2 Cu at 1.97 Å, 1 Sr at 2.69 Å, 3 Ba at 2.79–2.85 Å
O ×2; neighbours 2 Co at 1.72–2.22 Å, 3 Ba at 2.83–2.87 Å, 1 Sr at 2.88 Å
O ×4; neighbours 2 Cu at 1.94–1.97 Å, 2 Sr at 2.69 Å, 2 Ba at 2.79 Å
O ×4; neighbours 1 Co at 1.88 Å, 1 Cu at 2.11 Å, 2 Sr at 2.69–2.73 Å, 2 Ba at 2.91–3.00 Å
O ×4; neighbours 2 Cu at 1.94–2.02 Å, 4 Ba at 2.74–2.76 Å
O ×4; neighbours 1 Co at 1.78 Å, 1 Cu at 2.15 Å, 4 Ba at 2.75–2.90 Å
Volume 243.5 Å³ per formula unit, formation energy -2987 kJ/mol